Crystal structures of Sr2Cu2NdTaO8 (computed, ±7 meV/atom)

1) I4/mcm, 173.9 Å³ per formula unit, relative energy 0 meV/atom
   Sr: 12 O at 2.73–3.36 Å
   Nd: 8 O at 2.45–2.46 Å
   Ta: 6 O at 1.94–1.99 Å
   Cu: 5 O at 1.94–2.20 Å
   O: 2 Ta at 1.99 Å, 4 Sr at 2.73–3.36 Å
   O: 2 Cu at 1.94 Å, 2 Nd at 2.45–2.46 Å, 2 Sr at 2.77 Å
   O: 1 Ta at 1.94 Å, 1 Cu at 2.20 Å, 4 Sr at 2.76 Å
2) P4/mmm, 176.5 Å³ per formula unit, relative energy 21 meV/atom
   Sr: 12 O at 2.78–3.02 Å
   Nd: 8 O at 2.46 Å
   Ta: 6 O at 1.95 Å
   Cu: 5 O at 1.96–2.17 Å
   O: 1 Ta at 1.95 Å, 1 Cu at 2.17 Å, 4 Sr at 2.78 Å
   O: 2 Ta at 1.95 Å, 4 Sr at 3.02 Å
   O: 2 Cu at 1.96 Å, 2 Nd at 2.46 Å, 2 Sr at 2.78 Å

---

Crystal structures of Sr2Cu2O5 (±1.4 kcal/mol)

1) Pbam, 109.7 Å³ per formula unit, energy above the lowest 0.0 kcal/mol
   Sr: 10 O at 2.56–2.93 Å
   Cu: 5 O at 1.83–2.15 Å
   O: 2 Cu at 1.93 Å, 4 Sr at 2.63 Å
   O: 2 Cu at 1.83–2.15 Å, 4 Sr at 2.58–2.67 Å
   O: 2 Cu at 1.87 Å, 4 Sr at 2.56–2.93 Å
2) Ima2, 116.5 Å³ per formula unit, energy above the lowest 11.8 kcal/mol
   Sr: 9 O at 2.46–2.74 Å
   Cu: 6 O at 1.88–2.34 Å
   Cu: 4 O at 1.83–1.96 Å
   O: 2 Cu at 1.88 Å, 4 Sr at 2.57–2.62 Å
   O: 2 Cu at 1.83–2.34 Å, 4 Sr at 2.70–2.74 Å
   O: 2 Cu at 1.84–1.96 Å, 2 Sr at 2.46 Å

---

Crystal structures of Sr2Cu2PbYBiO8 (±7 meV/atom)

a) Cm, 210.4 Å³ per formula unit, relative energy 46 meV/atom; a = 29.478 Å, b = 3.743 Å, c = 3.825 Å, β = 94.4 °
   Sr: 9 O at 2.52–2.87 Å
   Y: 8 O at 2.34–2.43 Å
   Cu: 5 O at 1.88–2.41 Å
   Bi: 4 O at 2.11–2.73 Å
   Pb: 4 O at 2.17–2.98 Å
   O: 0 to 2 Pb at 2.17–2.98 Å, 0 to 2 Cu at 1.88–2.41 Å, 1 to 4 Sr at 2.52–2.87 Å, 0 to 2 Bi at 2.11–2.73 Å, 0 to 2 Y at 2.34–2.43 Å
b) P2_1/c, 217.9 Å³ per formula unit, relative energy 0 meV/atom; a = 5.348 Å, b = 30.172 Å, c = 7.603 Å, β = 134.7 °
   Sr: 9 O at 2.50–2.90 Å
   Y: 8 O at 2.35–2.41 Å
   Cu: 5 O at 1.90–2.39 Å
   Bi: 3 O at 2.08 Å
   Pb: 3 O at 2.17–2.31 Å
   O: 0 to 2 Cu at 1.90–2.39 Å, 0 to 2 Y at 2.35–2.41 Å, 1 to 4 Sr at 2.50–2.90 Å, 0 to 1 Bi at 2.08 Å, 0 to 1 Pb at 2.17–2.31 Å